# Relaxed crystal structures (computed, ±5 kJ/mol per atom)

### Li6CoNi9O20
Space group C2/m (No. 12), 72 atoms in the conventional cell
Cell: a = 22.733 Å, b = 2.791 Å, c = 11.387 Å, β = 114.05 °
Li ×4 at 0.7093 0.0000 0.1715
Li ×4 at 0.5942 0.5000 0.4423
Li ×4 at 0.5894 0.5000 0.9360
Co ×2 at 0.0000 0.5000 0.5000
Ni ×4 at 0.7022 0.0000 0.4005
Ni ×4 at 0.7009 0.0000 0.9024
Ni ×2 at 0.5000 0.0000 0.0000
Ni ×4 at 0.9012 0.0000 0.3003
Ni ×4 at 0.5985 0.5000 0.2018
O ×4 at 0.9093 0.5000 0.9246
O ×4 at 0.8871 0.5000 0.6691
O ×4 at 0.8008 0.0000 0.2059
O ×4 at 0.8025 0.0000 0.7140
O ×4 at 0.7936 0.0000 0.4871
O ×4 at 0.5900 0.0000 0.5804
O ×4 at 0.7932 0.0000 0.9792
O ×4 at 0.6116 0.0000 0.8255
O ×4 at 0.9980 0.0000 0.8895
O ×4 at 0.9982 0.0000 0.3890
Volume 329.9 Å³ per formula unit, formation energy -4590 kJ/mol

---

### MoAl5
Space group P321 (No. 150), 60 atoms in the conventional cell
Cell: a = 4.908 Å, c = 43.773 Å
Al ×6 at 0.6666 0.9931 0.2001
Al ×6 at 0.3224 0.3340 0.5996
Al ×2 at 0.3333 0.6667 0.7498
Al ×6 at 0.3320 0.0088 0.6995
Al ×2 at 0.6667 0.3333 0.5514
Al ×3 at 0.0000 0.3458 0.5000
Al ×3 at 0.0000 0.6564 0.0000
Al ×2 at 0.0000 0.0000 0.0484
Al ×2 at 0.0000 0.0000 0.5482
Al ×2 at 0.6667 0.3333 0.3487
Al ×2 at 0.3333 0.6667 0.9483
Al ×2 at 0.3333 0.6667 0.8500
Al ×6 at 0.6655 0.6758 0.0998
Al ×2 at 0.0000 0.0000 0.7498
Al ×2 at 0.6667 0.3333 0.8499
Al ×2 at 0.6667 0.3333 0.6482
Mo ×2 at 0.6667 0.3333 0.7492
Mo ×2 at 0.6667 0.3333 0.4503
Mo ×2 at 0.0000 0.0000 0.3511
Mo ×2 at 0.3333 0.6667 0.0493
Mo ×2 at 0.0000 0.0000 0.1494
Volume 91.3 Å³ per formula unit, formation energy -139 kJ/mol

* * *

# Relaxed crystal structures (±0.05 eV/atom)

### Li2NiVO4
Space group P-1 (No. 2), 24 atoms in the conventional cell
Cell: a = 5.068 Å, b = 5.772 Å, c = 7.651 Å, α = 79.51 °, β = 70.84 °, γ = 89.89 °
Li ×2 at 0.8246 0.0806 0.6737
Li ×2 at 0.5021 0.2399 0.9996
Li ×2 at 0.8348 0.5764 0.6695
V ×2 at 0.3345 0.3194 0.6615
V ×1 at 0.0000 0.5000 0.0000
Ni ×2 at 0.3324 0.8282 0.6683
Ni ×1 at 0.0000 0.0000 0.0000
O ×2 at 0.2735 0.6154 0.4969
O ×2 at 0.2516 0.1383 0.5132
O ×2 at 0.6062 0.4770 0.1730
O ×2 at 0.5893 0.9506 0.1749
O ×2 at 0.9380 0.2980 0.8327
O ×2 at 0.9264 0.7648 0.8460
Volume 69.2 Å³ per formula unit, formation energy -2.163 eV/atom

### TiAg
Space group P4/mmm (No. 123), 2 atoms in the conventional cell
Cell: a = 2.828 Å, c = 4.187 Å
Ti ×1 at 0.5000 0.5000 0.5000
Ag ×1 at 0.0000 0.0000 0.0000
Volume 33.5 Å³ per formula unit, formation energy 0.129 eV/atom
Same arrangement of atoms: VPt, TiAl, FeNi